Crystal structures (calculated, ±1.2 kcal/mol per atom)

### Y2ReC2
Space group Pnma (No. 62), 20 atoms in the conventional cell
Cell: a = 6.532 Å, b = 5.086 Å, c = 9.840 Å
Y ×4 at 0.0346 0.2500 0.2824; neighbours 4 C at 2.51–2.67 Å, 5 Re at 3.15–3.66 Å, 8 Y at 3.33–3.66 Å
Y ×4 at 0.1816 0.2500 0.9433; neighbours 5 C at 2.49–2.56 Å, 5 Re at 3.06–3.60 Å, 8 Y at 3.47–3.66 Å
Re ×4 at 0.7792 0.7500 0.3671; neighbours 3 C at 1.92–2.04 Å, 10 Y at 3.06–3.66 Å
C ×4 at 0.1767 0.7500 0.9502; neighbours 1 Re at 1.92 Å, 5 Y at 2.51–2.67 Å
C ×4 at 0.0469 0.7500 0.2594; neighbours 2 Re at 1.96–2.04 Å, 4 Y at 2.49–2.55 Å
Volume 81.7 Å³ per formula unit, formation energy -58 kcal/mol

---

### RhC
Space group F-43m (No. 216), 8 atoms in the conventional cell
Cell: a = 4.545 Å
Rh ×4 at 0.5000 0.5000 0.0000; neighbours 4 C at 1.97 Å, 12 Rh at 3.21 Å
C ×4 at 0.2500 0.7500 0.2500; neighbours 4 Rh at 1.97 Å
Volume 23.5 Å³ per formula unit, formation energy 31 kcal/mol
Same arrangement of atoms: ScC, RuC

---

### RhC
Space group Fm-3m (No. 225), 8 atoms in the conventional cell
Cell: a = 4.301 Å
Rh ×4 at 0.0000 0.0000 0.0000; neighbours 6 C at 2.15 Å, 12 Rh at 3.04 Å
C ×4 at 0.5000 0.5000 0.5000; neighbours 6 Rh at 2.15 Å
Volume 19.9 Å³ per formula unit, formation energy 48 kcal/mol
Same arrangement of atoms: CeBi, LuAs, LuSb, CrC

---

### Sc3RhC4
Space group C2/m (No. 12), 32 atoms in the conventional cell
Cell: a = 5.588 Å, b = 12.202 Å, c = 5.588 Å, β = 106.14 °
Sc ×4 at 0.2411 0.0000 0.7593; neighbours 8 C at 2.38–2.44 Å, 4 Rh at 2.78–2.82 Å, 10 Sc at 3.15–4.16 Å
Sc ×4 at 0.0000 0.8116 0.0000; neighbours 6 C at 2.34–2.37 Å, 2 Rh at 2.93 Å, 10 Sc at 3.15–4.16 Å
Sc ×4 at 0.5000 0.8095 0.5000; neighbours 6 C at 2.33–2.39 Å, 2 Rh at 2.79 Å, 10 Sc at 3.15–4.13 Å
Rh ×4 at 0.2288 0.5000 0.7288; neighbours 4 C at 2.18 Å, 8 Sc at 2.78–2.93 Å, 1 Rh at 3.07 Å
C ×8 at 0.4200 0.6284 0.5820; neighbours 1 C at 1.45 Å, 1 Rh at 2.18 Å, 5 Sc at 2.33–2.44 Å
C ×8 at 0.4184 0.8707 0.0797; neighbours 1 C at 1.44 Å, 1 Rh at 2.19 Å, 5 Sc at 2.34–2.44 Å
Volume 91.5 Å³ per formula unit, formation energy -110 kcal/mol

---

### Sc3RhC4
Space group Immm (No. 71), 16 atoms in the conventional cell
Cell: a = 3.364 Å, b = 4.469 Å, c = 12.177 Å
Sc ×2 at 0.0000 0.5000 0.5000; neighbours 8 C at 2.41 Å, 4 Rh at 2.80 Å, 10 Sc at 3.21–4.14 Å
Sc ×4 at 0.5000 0.5000 0.8105; neighbours 6 C at 2.33–2.38 Å, 2 Rh at 2.86 Å, 10 Sc at 3.16–4.14 Å
Rh ×2 at 0.0000 0.5000 0.0000; neighbours 4 C at 2.18 Å, 8 Sc at 2.80–2.86 Å, 2 Rh at 3.36 Å
C ×8 at 0.0000 0.8379 0.8714; neighbours 1 C at 1.45 Å, 1 Rh at 2.18 Å, 5 Sc at 2.33–2.41 Å
Volume 91.5 Å³ per formula unit, formation energy -109 kcal/mol

---

### SmRhC2
Space group Amm2 (No. 38), 8 atoms in the conventional cell
Cell: a = 3.560 Å, b = 4.695 Å, c = 6.529 Å
Sm ×2 at 0.0000 0.5000 0.4990; neighbours 8 C at 2.73–2.79 Å, 6 Rh at 3.04–3.05 Å, 8 Sm at 3.56–4.69 Å
Rh ×2 at 0.5000 0.5000 0.8757; neighbours 4 C at 2.09–2.13 Å, 6 Sm at 3.04–3.05 Å
C ×4 at 0.5000 0.6431 0.1855; neighbours 1 C at 1.34 Å, 2 Rh at 2.09–2.13 Å, 4 Sm at 2.73–2.79 Å
Volume 54.6 Å³ per formula unit, formation energy -35 kcal/mol